## Solid-state reactions, energies at 0 K (calculated)

AlCl3 + ScN → AlN + ScCl3   -143 ± 20 kJ/mol
3 SrS + 2 LuI3 → 3 SrI2 + Lu2S3   -277 ± 30 kJ/mol
3 MgSe + Ga2O3 → 3 MgO + Ga2Se3   -189 ± 30 kJ/mol
3 SrO + 2 NdF3 → 3 SrF2 + Nd2O3   -324 ± 20 kJ/mol
2 Sc2Te3 + 3 ZrF4 → 4 ScF3 + 3 ZrTe2   -365 ± 70 kJ/mol
3 ZnTe + 2 GaN → Zn3N2 + Ga2Te3   395 ± 30 kJ/mol
K3N + 3 AgI → 3 KI + Ag3N   -667 ± 30 kJ/mol
SrF2 + CdI2 → SrI2 + CdF2   164 ± 4 kJ/mol